Relaxed crystal structures (computed, ±3 kJ/mol per atom)

Li7Mn5O12
Space group P-1 (No. 2), 24 atoms in the conventional cell
Cell: a = 2.914 Å, b = 8.030 Å, c = 9.701 Å, α = 65.77 °, β = 86.32 °, γ = 89.32 °
Li ×2 at 0.0147 0.3125 0.8365
Li ×2 at 0.4596 0.8391 0.3215
Li ×1 at 0.0000 0.0000 0.5000
Li ×1 at 0.5000 0.5000 0.0000
Li ×1 at 0.5000 0.0000 0.0000
Mn ×2 at 0.9742 0.1598 0.1601
Mn ×2 at 0.5247 0.6604 0.6741
Mn ×1 at 0.0000 0.5000 0.5000
O ×2 at 0.5019 0.2382 0.0203
O ×2 at 0.9838 0.7363 0.5102
O ×2 at 0.0176 0.0658 0.8308
O ×2 at 0.4578 0.5759 0.3350
O ×2 at 0.5451 0.8982 0.6867
O ×2 at 0.9456 0.4041 0.1692
Volume 206.5 Å³ per formula unit, formation energy -5006 kJ/mol

LiMn7O12
Space group C2 (No. 5), 40 atoms in the conventional cell
Cell: a = 5.132 Å, b = 8.739 Å, c = 9.714 Å, β = 101.95 °
Li ×2 at 0.0000 0.0597 0.0000
Mn ×2 at 0.0000 0.9362 0.5000
Mn ×2 at 0.0000 0.7295 0.0000
Mn ×2 at 0.0000 0.6002 0.5000
Mn ×2 at 0.0000 0.4090 0.0000
Mn ×4 at 0.2533 0.7370 0.7651
Mn ×2 at 0.0000 0.2717 0.5000
O ×4 at 0.9206 0.7530 0.6187
O ×4 at 0.6430 0.6156 0.3930
O ×4 at 0.8821 0.5732 0.1034
O ×4 at 0.6478 0.3817 0.8901
O ×4 at 0.8613 0.4323 0.5955
O ×4 at 0.9146 0.2539 0.1201
Volume 213.1 Å³ per formula unit, formation energy -3749 kJ/mol

Li9Mn7O16
Space group P1 (No. 1), 32 atoms in the conventional cell
Cell: a = 5.884 Å, b = 5.932 Å, c = 8.511 Å, α = 70.34 °, β = 87.95 °, γ = 85.37 °
Li ×1 at 0.5020 0.5018 0.5014
Li ×1 at 0.7638 0.3979 0.2548
Li ×1 at 0.4971 0.9934 0.5050
Li ×1 at 0.7540 0.8702 0.2598
Li ×1 at 0.0050 0.7568 0.9992
Li ×1 at 0.9965 0.2526 0.9947
Li ×1 at 0.2426 0.1380 0.7385
Li ×1 at 0.2433 0.6141 0.7471
Li ×1 at 0.0066 0.5038 0.5048
Mn ×1 at 0.7591 0.6263 0.7500
Mn ×1 at 0.9972 0.9996 0.4997
Mn ×1 at 0.2447 0.3680 0.2531
Mn ×1 at 0.4967 0.2465 0.9970
Mn ×1 at 0.7575 0.1383 0.7443
Mn ×1 at 0.2429 0.8634 0.2521
Mn ×1 at 0.5010 0.7482 0.9995
O ×1 at 0.7758 0.7737 0.5118
O ×1 at 0.0351 0.6351 0.2503
O ×1 at 0.7594 0.2351 0.5049
O ×1 at 0.0009 0.0959 0.2613
O ×1 at 0.2541 0.9745 0.0137
O ×1 at 0.2586 0.4760 0.0131
O ×1 at 0.5053 0.3608 0.7547
O ×1 at 0.5096 0.8545 0.7632
O ×1 at 0.2235 0.2275 0.4863
O ×1 at 0.4622 0.1073 0.2391
O ×1 at 0.2407 0.7685 0.4856
O ×1 at 0.4927 0.6403 0.2453
O ×1 at 0.7417 0.5152 0.9967
O ×1 at 0.7408 0.0209 0.9868
O ×1 at 0.9993 0.9029 0.7350
O ×1 at 0.9904 0.3928 0.7510
Volume 278.9 Å³ per formula unit, formation energy -6733 kJ/mol

LiMn6O12
Space group C2 (No. 5), 114 atoms in the conventional cell
Cell: a = 9.481 Å, b = 8.575 Å, c = 14.860 Å, β = 100.09 °
Li ×4 at 0.0004 0.7494 0.3330
Li ×2 at 0.0000 0.4186 0.0000
Mn ×4 at 0.7578 0.7497 0.0841
Mn ×4 at 0.2415 0.2501 0.7494
Mn ×4 at 0.2419 0.4176 0.2492
Mn ×4 at 0.2581 0.4170 0.9171
Mn ×4 at 0.2409 0.4175 0.5821
Mn ×4 at 0.2593 0.5836 0.0847
Mn ×4 at 0.2591 0.5830 0.7513
Mn ×4 at 0.2595 0.5830 0.4180
Mn ×4 at 0.7591 0.2500 0.5844
O ×4 at 0.8508 0.7489 0.2103
O ×4 at 0.1489 0.4176 0.1226
O ×4 at 0.8494 0.7462 0.8709
O ×4 at 0.1501 0.4208 0.7956
O ×4 at 0.8460 0.7502 0.5413
O ×4 at 0.1486 0.5908 0.2967
O ×4 at 0.1452 0.4214 0.4594
O ×4 at 0.1487 0.5774 0.9630
O ×4 at 0.3520 0.4096 0.3707
O ×4 at 0.1482 0.5902 0.6294
O ×4 at 0.3608 0.4159 0.0401
O ×4 at 0.3518 0.4098 0.7035
O ×4 at 0.3555 0.5806 0.2073
O ×4 at 0.3554 0.5865 0.8738
O ×4 at 0.8615 0.2507 0.3737
O ×4 at 0.3551 0.5789 0.5408
O ×4 at 0.8522 0.2569 0.0369
O ×4 at 0.8608 0.2501 0.7063
Volume 198.2 Å³ per formula unit, formation energy -3420 kJ/mol